Relaxed crystal structures (calculated, from a machine-learned potential, ±0.05 eV/atom)

### Fe2Al3Si3
Space group P2_1/c (No. 14), 64 atoms in the conventional cell
Cell: a = 7.112 Å, b = 8.262 Å, c = 15.631 Å, β = 113.24 °
Al ×4 at 0.5729 0.3773 0.7763
Al ×4 at 0.8771 0.8770 0.8247
Al ×4 at 0.3970 0.3867 0.4439
Al ×4 at 0.3999 0.8626 0.4499
Al ×4 at 0.0090 0.2953 0.3228
Al ×4 at 0.0079 0.9512 0.3312
Fe ×4 at 0.7957 0.3762 0.5303
Fe ×4 at 0.7973 0.8734 0.5349
Fe ×4 at 0.3265 0.3624 0.2710
Fe ×4 at 0.3300 0.8841 0.2725
Si ×4 at 0.8617 0.3781 0.9658
Si ×4 at 0.8860 0.8728 0.9868
Si ×4 at 0.6678 0.3903 0.3734
Si ×4 at 0.6697 0.8557 0.3758
Si ×4 at 0.3159 0.3780 0.8486
Si ×4 at 0.2353 0.8750 0.8267
Volume 105.5 Å³ per formula unit, formation energy -0.272 eV/atom

---

### GdCrO5
Space group P2_1/c (No. 14), 56 atoms in the conventional cell
Cell: a = 8.369 Å, b = 10.765 Å, c = 11.375 Å, β = 132.31 °
Gd ×4 at 0.7755 0.9616 0.6540
Gd ×4 at 0.2587 0.9325 0.6842
Cr ×4 at 0.8397 0.6865 0.4843
Cr ×4 at 0.3774 0.6974 0.5286
O ×4 at 0.8882 0.8363 0.5476
O ×4 at 0.6008 0.6450 0.4113
O ×4 at 0.8467 0.6734 0.3451
O ×4 at 0.0208 0.5967 0.6355
O ×4 at 0.2739 0.7351 0.6040
O ×4 at 0.1976 0.6215 0.3586
O ×4 at 0.4467 0.8308 0.4941
O ×4 at 0.5878 0.6099 0.6572
O ×4 at 0.9653 0.0524 0.5933
O ×4 at 0.5269 0.0041 0.3737
Volume 94.7 Å³ per formula unit, formation energy -2.213 eV/atom

---

Relaxed crystal structures (±0.7 kcal/mol per atom)

### Na4Fe2P3O12
Space group R-3 (No. 148), 126 atoms in the conventional cell
Cell: a = 8.925 Å, c = 21.030 Å
Na ×18 at 0.6343 0.9976 0.7504; neighbours 7 O at 2.41–2.96 Å
Na ×3 at 0.3333 0.6667 0.6667; neighbours 6 O at 2.36 Å
Na ×3 at 0.6667 0.3333 0.8333; neighbours 6 O at 2.39 Å
Fe ×6 at 0.6667 0.3333 0.4808; neighbours 6 O at 2.06–2.16 Å
Fe ×6 at 0.6667 0.3333 0.6841; neighbours 6 O at 1.95–2.06 Å
P ×18 at 0.3008 0.0045 0.7503; neighbours 4 O at 1.52–1.55 Å
O ×18 at 0.3118 0.8390 0.7472; neighbours 1 P at 1.53 Å, 1 Fe at 2.16 Å, 3 Na at 2.36–2.49 Å
O ×18 at 0.6775 0.5144 0.7478; neighbours 1 P at 1.55 Å, 1 Fe at 2.06 Å, 3 Na at 2.39–2.54 Å
O ×18 at 0.1140 0.6444 0.8553; neighbours 1 P at 1.52 Å, 1 Fe at 2.06 Å, 2 Na at 2.41–2.96 Å
O ×18 at 0.8595 0.5279 0.6410; neighbours 1 P at 1.54 Å, 1 Fe at 1.95 Å, 1 Na at 2.57 Å
Volume 241.8 Å³ per formula unit, formation energy -1157 kcal/mol

---

### MgSmS3
Space group P-1 (No. 2), 10 atoms in the conventional cell
Cell: a = 5.573 Å, b = 6.843 Å, c = 6.962 Å, α = 62.27 °, β = 83.60 °, γ = 66.91 °
Sm ×2 at 0.2126 0.8421 0.8097; neighbours 7 S at 2.75–3.16 Å
Mg ×2 at 0.3346 0.3341 0.4978; neighbours 6 S at 2.54–2.60 Å
S ×2 at 0.9813 0.6975 0.2054; neighbours 2 Mg at 2.55 Å, 2 Sm at 2.81–2.85 Å
S ×2 at 0.5367 0.6018 0.2015; neighbours 2 Mg at 2.54 Å, 2 Sm at 2.83 Å
S ×2 at 0.7342 0.9257 0.6492; neighbours 2 Mg at 2.58–2.60 Å, 3 Sm at 2.75–3.16 Å
Volume 107.7 Å³ per formula unit, formation energy -183 kcal/mol

---

### Cu2V12O29
Space group P1 (No. 1), 86 atoms in the conventional cell
Cell: a = 7.249 Å, b = 10.718 Å, c = 14.078 Å, α = 96.28 °, β = 97.63 °, γ = 109.60 °
V: neighbours 5 to 6 O at 1.57–2.65 Å
Cu: neighbours 4 O at 1.85–2.43 Å
O: neighbours 1 to 4 V at 1.57–2.65 Å, 0 to 2 Cu at 1.85–2.43 Å
Volume 503.6 Å³ per formula unit, formation energy -2248 kcal/mol

---

### MgCuSm2O4
Space group P4mm (No. 99), 8 atoms in the conventional cell
Cell: a = 3.889 Å, c = 8.149 Å
Sm ×1 at 0.0000 0.0000 0.3052; neighbours 8 O at 2.30–2.66 Å
Sm ×1 at 0.5000 0.5000 0.5942; neighbours 4 O at 2.24 Å
Mg ×1 at 0.0000 0.0000 0.9464; neighbours 4 O at 2.24 Å
Cu ×1 at 0.5000 0.5000 0.0755; neighbours 4 O at 1.95 Å
O ×2 at 0.5000 0.0000 0.4567; neighbours 4 Sm at 2.24–2.30 Å
O ×2 at 0.5000 0.0000 0.0826; neighbours 2 Cu at 1.95 Å, 2 Mg at 2.24 Å, 2 Sm at 2.66 Å
Volume 123.3 Å³ per formula unit, formation energy -458 kcal/mol